Relaxed crystal structure (calculated, ±1.2 kcal/mol per atom)

### KPr3
Space group P6_3/mmc (No. 194), 8 atoms in the conventional cell
Cell: a = 7.760 Å, c = 5.968 Å
K ×2; neighbours 12 Pr at 3.83–3.88 Å
Pr ×6; neighbours 8 Pr at 3.59–4.17 Å, 4 K at 3.83–3.88 Å
Volume 155.6 Å³ per formula unit, formation energy 45 kcal/mol